## Bond lengths by coordination number (calculated, machine-learned potential)

bond: P–O, As–O, Sb–O, Bi–O
neighbours: 6, 6, 6, 6
average length, median (Å): 1.69, 1.83, 1.98, 2.11
average length, middle 80% (Å): 1.68–1.69, 1.81–1.86, 1.95–2.01, 2.06–2.36
crystals: 6, 23, 1301, 787
example: Li2Fe3P9O28, As2O5, SrEuDySbO6, Bi2Ta6O19

## RP3O9 (P2_12_12_1), R = V, Cr, Mn, Fe, Co, Ni and Cu (±3 kJ/mol per atom)

| compound | a (Å) | b (Å) | c (Å) | volume per formula unit (Å³) | R–O distance (Å) | formation energy (kJ/mol) |
| --- | --- | --- | --- | --- | --- | --- |
| VP3O9 | 8.371 | 8.438 | 8.508 | 150.2 | 1.97 | -3128 |
| CrP3O9 | 8.252 | 8.404 | 8.414 | 145.9 | 1.95 | -3062 |
| MnP3O9 | 8.227 | 8.288 | 8.779 | 149.7 | 1.90 | -2971 |
| FeP3O9 | 8.342 | 8.447 | 8.487 | 149.5 | 1.97 | -2911 |
| CoP3O9 | 8.295 | 8.382 | 8.473 | 147.3 | 1.93 | -2713 |
| NiP3O9 | 8.083 | 8.163 | 8.592 | 141.7 | 1.85 | -2625 |
| CuP3O9 | 8.158 | 8.340 | 8.353 | 142.1 | 1.93 | -2485 |

## Solid-state reactions, energies at 0 K

P2O5 + 4 TeO2 -> P2Te4O13   -151 ± 60 kJ/mol
Bi2O3 + 3 SiO2 -> Bi2Si3O9   -34 ± 20 kJ/mol
ZrF4 + PrF3 -> PrZrF7   31 ± 6 kJ/mol
XeF2 + IF5 -> XeIF7   -14 ± 6 kJ/mol
2 BaO + MnO -> Ba2MnO3   -21 ± 10 kJ/mol
ErCl3 + 3 LiCl -> Li3ErCl6   -35 ± 7 kJ/mol
CuF2 + 2 NaF -> Na2CuF4   -25 ± 5 kJ/mol
Li2Te + K2Te -> 2 KLiTe   -36 ± 17 kJ/mol
3 B2O3 + 2 La2O3 -> La4B6O15   -460 ± 40 kJ/mol
Sc2Te3 + SrTe -> SrSc2Te4   -7 ± 20 kJ/mol

## E2P5O15 (Pc), E = Cr, Mn, Fe, Co and Ni (±0.03 eV/atom)

compound  a (Å)  b (Å)  c (Å)   β (°)  volume per formula unit (Å³)  E–O distance (Å)  formation energy (eV/atom)
Cr2P5O15  5.202  7.974  13.342  106.6  265.3                         1.95              -2.386
Mn2P5O15  5.311  7.984  13.206  106.1  269.0                         1.90              -2.386
Fe2P5O15  5.232  7.974  13.329  106.8  266.1                         1.95              -2.294
Co2P5O15  5.208  7.913  13.211  106.9  260.5                         1.91              -2.180
Ni2P5O15  5.187  7.878  13.093  107.1  255.7                         1.89              -2.112